Relaxed crystal structure (computed, ±5 kJ/mol per atom)

### KNaAl6H4Si6O24
Space group P2 (No. 3), 84 atoms in the conventional cell
Cell: a = 5.135 Å, b = 8.908 Å, c = 19.643 Å, β = 93.81 °
K ×1 at 0.5000 0.4013 0.0000; neighbours 10 O at 2.68–3.37 Å
K ×1 at 0.0000 0.8929 0.0000; neighbours 10 O at 2.74–3.38 Å
Na ×1 at 0.5000 0.5663 0.5000; neighbours 6 O at 2.42–3.04 Å
Na ×1 at 0.0000 0.1366 0.5000; neighbours 6 O at 2.39–3.01 Å
Al ×2 at 0.2259 0.0862 0.2573; neighbours 6 O at 1.86–1.95 Å
Al ×2 at 0.4280 0.2619 0.3940; neighbours 4 O at 1.73–1.75 Å
Al ×2 at 0.7267 0.9146 0.2552; neighbours 6 O at 1.85–1.96 Å
Al ×2 at 0.5296 0.7387 0.1178; neighbours 4 O at 1.72–1.74 Å
Al ×2 at 0.7247 0.5853 0.2554; neighbours 6 O at 1.85–1.95 Å
Al ×2 at 0.2299 0.4164 0.2566; neighbours 6 O at 1.86–1.96 Å
Si ×2 at 0.4173 0.9314 0.3943; neighbours 4 O at 1.60–1.64 Å
Si ×2 at 0.5321 0.0690 0.1184; neighbours 4 O at 1.59–1.64 Å
Si ×2 at 0.9451 0.4328 0.3946; neighbours 4 O at 1.61–1.65 Å
Si ×2 at 0.9072 0.7589 0.3931; neighbours 4 O at 1.61–1.63 Å
Si ×2 at 0.0116 0.5686 0.1176; neighbours 4 O at 1.59–1.64 Å
Si ×2 at 0.0433 0.2424 0.1196; neighbours 4 O at 1.60–1.62 Å
H ×2 at 0.3349 0.6577 0.3128; neighbours 1 O at 0.96 Å
H ×2 at 0.6214 0.3423 0.2011; neighbours 1 O at 0.96 Å
H ×2 at 0.8453 0.1465 0.3248; neighbours 1 O at 0.96 Å
H ×2 at 0.1078 0.8544 0.1876; neighbours 1 O at 0.96 Å
O ×2 at 0.4312 0.9445 0.3119; neighbours 1 Si at 1.63 Å, 2 Al at 1.92–1.96 Å
O ×2 at 0.3525 0.2517 0.3069; neighbours 3 Al at 1.73–1.86 Å
O ×2 at 0.4268 0.5655 0.3063; neighbours 1 H at 0.96 Å, 2 Al at 1.89 Å
O ×2 at 0.3500 0.0878 0.4285; neighbours 1 Si at 1.60 Å, 1 Al at 1.75 Å, 1 Na at 2.39 Å
O ×2 at 0.2066 0.8046 0.4150; neighbours 2 Si at 1.62 Å, 1 Na at 3.04 Å
O ×2 at 0.7028 0.8727 0.4256; neighbours 2 Si at 1.62–1.64 Å
O ×2 at 0.5207 0.0573 0.2007; neighbours 1 Si at 1.62 Å, 2 Al at 1.93–1.95 Å
O ×2 at 0.6027 0.7499 0.2052; neighbours 3 Al at 1.74–1.85 Å
O ×2 at 0.5284 0.4349 0.2058; neighbours 1 H at 0.96 Å, 2 Al at 1.89 Å
O ×2 at 0.5875 0.9139 0.0825; neighbours 1 Si at 1.59 Å, 1 Al at 1.74 Å, 2 K at 2.76–3.33 Å
O ×2 at 0.7473 0.1920 0.0966; neighbours 2 Si at 1.62 Å, 1 K at 2.89 Å
O ×2 at 0.2502 0.1316 0.0861; neighbours 2 Si at 1.62–1.64 Å, 2 K at 2.96–3.25 Å
O ×2 at 0.9376 0.4497 0.3118; neighbours 1 Si at 1.63 Å, 2 Al at 1.93 Å
O ×2 at 0.8619 0.7523 0.3115; neighbours 1 Si at 1.61 Å, 2 Al at 1.92–1.95 Å
O ×2 at 0.9257 0.0593 0.3067; neighbours 1 H at 0.96 Å, 2 Al at 1.89 Å
O ×2 at 0.8522 0.5945 0.4254; neighbours 2 Si at 1.63–1.65 Å, 1 Na at 2.42 Å
O ×2 at 0.7540 0.3007 0.4160; neighbours 1 Si at 1.61 Å, 1 Al at 1.74 Å, 1 Na at 2.49 Å
O ×2 at 0.2324 0.3983 0.4285; neighbours 1 Si at 1.61 Å, 1 Al at 1.74 Å, 2 Na at 2.42–3.01 Å
O ×2 at 0.0176 0.5513 0.2007; neighbours 1 Si at 1.64 Å, 2 Al at 1.92 Å
O ×2 at 0.0896 0.2487 0.2011; neighbours 1 Si at 1.60 Å, 2 Al at 1.92–1.96 Å
O ×2 at 0.0268 0.9420 0.2053; neighbours 1 H at 0.96 Å, 2 Al at 1.90 Å
O ×2 at 0.0905 0.4052 0.0863; neighbours 2 Si at 1.62–1.64 Å, 2 K at 2.79–3.37 Å
O ×2 at 0.2079 0.6962 0.0963; neighbours 1 Si at 1.59 Å, 1 Al at 1.72 Å, 1 K at 2.74 Å
O ×2 at 0.7286 0.6070 0.0832; neighbours 1 Si at 1.60 Å, 1 Al at 1.72 Å, 2 K at 2.68–3.38 Å
Volume 448.3 Å³ per formula unit, formation energy -12057 kJ/mol


Relaxed crystal structures (±0.05 eV/atom)

Tm3Co4Ge13
Space group Pm-3n (No. 223), 40 atoms in the conventional cell
Cell: a = 8.659 Å
Tm ×6 at 0.0000 0.5000 0.7500
Co ×8 at 0.7500 0.2500 0.7500
Ge ×2 at 0.5000 0.5000 0.5000
Ge ×24 at 0.8053 0.3477 0.5000
Volume 324.6 Å³ per formula unit, formation energy -0.421 eV/atom
Same arrangement of atoms: Nd3Os4Ge13, Sm3Co4Ge13, Lu3Ir4Ge13, Y3Os4Ge13

---

WN2Br6
Space group Fm-3m (No. 225), 36 atoms in the conventional cell
Cell: a = 10.069 Å
W ×4 at 0.5000 0.0000 0.5000
Br ×24 at 0.7428 0.0000 0.5000
N ×8 at 0.7500 0.7500 0.2500
Volume 255.2 Å³ per formula unit, formation energy 0.767 eV/atom
Same arrangement of atoms: SeBr6O2, TcN2Cl6, PtN2I6, OsN2Cl6

---

Na6Sc3TaSi2P4O24
Space group P1 (No. 1), 120 atoms in the conventional cell
Cell: a = 8.932 Å, b = 8.936 Å, c = 21.925 Å, α = 89.66 °, β = 89.77 °, γ = 60.09 °
Na: neighbours 6 to 8 O at 2.29–3.02 Å
Sc: neighbours 6 O at 1.93–2.24 Å
Ta: neighbours 6 O at 1.87–2.12 Å
Si: neighbours 4 O at 1.57–1.70 Å
P: neighbours 4 O at 1.50–1.58 Å
O: neighbours 0 to 1 Si at 1.57–1.70 Å, 0 to 1 Sc at 1.93–2.24 Å, 0 to 3 Na at 2.29–3.02 Å, 0 to 1 P at 1.50–1.58 Å, 0 to 1 Ta at 1.87–2.12 Å
Volume 505.6 Å³ per formula unit, formation energy -2.987 eV/atom

---

LiBi2BO5
Space group Pnma (No. 62), 36 atoms in the conventional cell
Cell: a = 5.802 Å, b = 6.689 Å, c = 11.334 Å
Li ×4 at 0.7371 0.2500 0.8458
Bi ×8 at 0.7400 0.4980 0.6035
B ×4 at 0.7321 0.7500 0.8689
O ×4 at 0.4938 0.7500 0.4441
O ×8 at 0.6472 0.5698 0.9179
O ×4 at 0.6120 0.2500 0.2819
O ×4 at 0.6003 0.7500 0.1893
Volume 110.0 Å³ per formula unit, formation energy -1.753 eV/atom

---

MgMo3WTe4Se2S2
Space group P1 (No. 1), 13 atoms in the conventional cell
Cell: a = 3.364 Å, b = 3.364 Å, c = 40.305 Å, α = 87.87 °, β = 87.81 °, γ = 60.00 °
Mg ×1 at 0.9233 0.8442 0.6125
Te ×1 at 0.8986 0.8234 0.6895
Te ×1 at 0.3434 0.2613 0.3018
Te ×1 at 0.8694 0.7967 0.7819
Te ×1 at 0.3144 0.2346 0.3945
Mo ×1 at 0.8248 0.7566 0.9033
Mo ×1 at 0.2864 0.2025 0.5101
Mo ×1 at 0.5507 0.4768 0.7356
W ×1 at 0.9955 0.9147 0.3481
Se ×1 at 0.4787 0.4115 0.9439
Se ×1 at 0.5044 0.4351 0.8627
S ×1 at 0.9416 0.8585 0.5470
S ×1 at 0.9646 0.8798 0.4732
Volume 394.7 Å³ per formula unit, formation energy -0.425 eV/atom

---

MgV2O4
Space group C2/c (No. 15), 28 atoms in the conventional cell
Cell: a = 8.255 Å, b = 8.231 Å, c = 5.898 Å, β = 134.41 °
Mg ×4 at 0.7500 0.7500 0.0000
V ×4 at 0.5000 0.5000 0.0000
V ×4 at 0.7500 0.7500 0.5000
O ×8 at 0.7779 0.0057 0.0317
O ×8 at 0.4958 0.7453 0.0010
Volume 71.6 Å³ per formula unit, formation energy -2.632 eV/atom